## Relaxed crystal structures (computed, machine-learned potential, ±0.05 eV per atom)

### SmCu5In7
Space group Imm2 (No. 44), 26 atoms in the conventional cell
Cell: a = 5.500 Å, b = 9.307 Å, c = 9.271 Å
Sm ×2; neighbours 10 In at 3.13–3.47 Å, 10 Cu at 3.50–3.60 Å
In ×2; neighbours 4 Cu at 2.90 Å, 9 In at 2.95–3.49 Å, 1 Sm at 3.19 Å
In ×2; neighbours 6 Cu at 2.76–2.91 Å, 7 In at 2.95–3.43 Å, 1 Sm at 3.13 Å
In ×4; neighbours 5 Cu at 2.73–2.92 Å, 8 In at 2.98–3.49 Å, 1 Sm at 3.17 Å
In ×2; neighbours 4 Cu at 2.73 Å, 6 In at 2.89–3.02 Å, 2 Sm at 3.47 Å
In ×4; neighbours 5 Cu at 2.65–2.83 Å, 5 In at 2.89–3.26 Å, 2 Sm at 3.31 Å
Cu ×8; neighbours 7 In at 2.65–2.92 Å, 3 Cu at 2.68–2.82 Å, 2 Sm at 3.52–3.60 Å
Cu ×2; neighbours 4 Cu at 2.68 Å, 6 In at 2.74–2.91 Å, 2 Sm at 3.50 Å
Volume 237.3 Å³ per formula unit, formation energy −2.99 eV per formula unit

### SrCu2In2
Space group I4/mmm (No. 139), 10 atoms in the conventional cell
Cell: a = 4.401 Å, c = 11.190 Å
Sr ×2; neighbours 8 Cu at 3.35 Å, 8 In at 3.56 Å, 4 Sr at 4.40 Å
In ×4; neighbours 4 Cu at 2.70 Å, 4 In at 3.11 Å, 4 Sr at 3.56 Å
Cu ×4; neighbours 1 Cu at 2.48 Å, 4 In at 2.70 Å, 4 Sr at 3.35 Å
Volume 108.4 Å³ per formula unit, formation energy −1.26 eV per formula unit

### Ta2CuInTe4
Space group Amm2 (No. 38), 16 atoms in the conventional cell
Cell: a = 3.897 Å, b = 5.932 Å, c = 16.799 Å
Ta ×4; neighbours 6 Te at 2.80–2.85 Å, 4 Ta at 2.84–3.90 Å
In ×2; neighbours 6 Te at 3.39–3.44 Å
Cu ×2; neighbours 4 Te at 2.66 Å
Te ×2; neighbours 2 Cu at 2.66 Å, 2 Ta at 2.83 Å
Te ×2; neighbours 4 Ta at 2.82 Å, 2 In at 3.40 Å
Te ×2; neighbours 2 Cu at 2.66 Å, 2 Ta at 2.80 Å, 2 In at 3.44 Å
Te ×2; neighbours 4 Ta at 2.85 Å, 2 In at 3.39 Å
Volume 194.2 Å³ per formula unit, formation energy −1.67 eV per formula unit

---

## Relaxed crystal structures (±0.07 eV per atom)

Tb2Cu2In
Space group P4/mbm (No. 127), 10 atoms in the conventional cell
Cell: a = 7.470 Å, c = 3.750 Å
Tb ×4 at 0.1743 0.6743 0.5000
In ×2 at 0.0000 0.0000 0.0000
Cu ×4 at 0.6202 0.1202 0.0000
Volume 104.6 Å³ per formula unit, formation energy -2.15 eV per formula unit

TbCu5In7
Space group Imm2 (No. 44), 26 atoms in the conventional cell
Cell: a = 5.499 Å, b = 9.278 Å, c = 9.242 Å
Tb ×2 at 0.5000 0.5000 0.4996
In ×2 at 0.5000 0.5000 0.1554
In ×2 at 0.5000 0.5000 0.8362
In ×4 at 0.0000 0.3384 0.9879
In ×2 at 0.0000 0.5000 0.2704
In ×4 at 0.5000 0.8061 0.0131
Cu ×8 at 0.7437 0.7451 0.7505
Cu ×2 at 0.0000 0.5000 0.7348
Volume 235.8 Å³ per formula unit, formation energy -2.77 eV per formula unit

TbCuIn
Space group P-62m (No. 189), 9 atoms in the conventional cell
Cell: a = 7.358 Å, c = 3.964 Å
Tb ×3 at 0.0000 0.5879 0.0000
In ×3 at 0.7480 0.7480 0.5000
Cu ×2 at 0.3333 0.6667 0.5000
Cu ×1 at 0.0000 0.0000 0.0000
Volume 62.0 Å³ per formula unit, formation energy -1.53 eV per formula unit

CuInTe2
Space group R3m (No. 160), 12 atoms in the conventional cell
Cell: a = 4.364 Å, c = 21.473 Å
In ×3 at 0.3333 0.6667 0.1567
Cu ×3 at 0.0000 0.0000 0.0108
Te ×3 at 0.6667 0.3333 0.2178
Te ×3 at 0.3333 0.6667 0.0313
Volume 118.0 Å³ per formula unit, formation energy -1.30 eV per formula unit

CuInTe2
Space group P-4m2 (No. 115), 4 atoms in the conventional cell
Cell: a = 4.380 Å, c = 6.161 Å
In ×1 at 0.5000 0.5000 0.0000
Cu ×1 at 0.0000 0.0000 0.5000
Te ×2 at 0.0000 0.5000 0.7218
Volume 118.2 Å³ per formula unit, formation energy -1.50 eV per formula unit

CuIn5Te8
Space group C2 (No. 5), 28 atoms in the conventional cell
Cell: a = 8.686 Å, b = 12.269 Å, c = 8.679 Å, β = 90.04 °
In ×2 at 0.5000 0.9897 0.5000
In ×2 at 0.5000 0.5096 0.0000
In ×2 at 0.5000 0.9991 0.0000
In ×4 at 0.7380 0.7496 0.2579
Cu ×2 at 0.5000 0.5013 0.5000
Te ×4 at 0.2335 0.8700 0.4748
Te ×4 at 0.7528 0.8605 0.9718
Te ×4 at 0.5305 0.6308 0.7350
Te ×4 at 0.5249 0.1390 0.2525
Volume 462.4 Å³ per formula unit, formation energy -5.62 eV per formula unit

ThCu2In
Space group Fm-3m (No. 225), 16 atoms in the conventional cell
Cell: a = 6.758 Å
Th ×4 at 0.5000 0.0000 0.0000
In ×4 at 0.5000 0.0000 0.5000
Cu ×8 at 0.2500 0.7500 0.7500
Volume 77.1 Å³ per formula unit, formation energy -1.37 eV per formula unit

ThCu5In
Space group Pnma (No. 62), 28 atoms in the conventional cell
Cell: a = 8.277 Å, b = 5.041 Å, c = 10.539 Å
Th ×4 at 0.7470 0.7500 0.4412
In ×4 at 0.8611 0.7500 0.1403
Cu ×8 at 0.9306 0.4985 0.6886
Cu ×4 at 0.9390 0.7500 0.8967
Cu ×4 at 0.6808 0.7500 0.7544
Cu ×4 at 0.5845 0.7500 0.9832
Volume 109.9 Å³ per formula unit, formation energy -1.82 eV per formula unit